## Crystal structures of MgGe5 (computed, from a machine-learned potential, ±4 kJ/mol)

A) Pm, 115.1 Å³ per formula unit, energy above the lowest 24.2 kJ/mol; a = 5.286 Å, b = 2.750 Å, c = 7.915 Å, β = 90.1 °
   Mg (0.002, 0.000, 0.608): 2 Mg at 2.75 Å, 8 Ge at 2.98 Å
   Ge (0.502, 0.500, 0.615): 4 Ge at 2.62–2.75 Å, 4 Mg at 2.98 Å
   Ge (0.500, 0.500, 0.283): 6 Ge at 2.62–2.75 Å
   Ge (0.498, 0.500, 0.947): 6 Ge at 2.63–2.75 Å
   Ge (0.998, 0.500, 0.942): 5 Ge at 2.61–2.75 Å, 2 Mg at 2.98 Å
   Ge (1.000, 0.500, 0.272): 5 Ge at 2.61–2.75 Å, 2 Mg at 2.99 Å
B) Cm, 117.6 Å³ per formula unit, energy above the lowest 0.0 kJ/mol; a = 11.359 Å, b = 3.790 Å, c = 6.710 Å, β = 125.5 °
   Mg (0.914, 0.500, 0.326): 8 Ge at 2.75–3.18 Å
   Ge (0.457, 0.500, 0.992): 5 Ge at 2.63–2.77 Å, 2 Mg at 3.18 Å
   Ge (0.215, 0.500, 0.960): 4 Ge at 2.48–2.63 Å, 2 Mg at 2.88 Å
   Ge (0.821, 0.500, 0.623): 5 Ge at 2.52–2.77 Å, 1 Mg at 2.75 Å
   Ge (0.115, 0.000, 0.666): 3 Ge at 2.48–2.52 Å, 2 Mg at 2.82 Å
   Ge (0.652, 0.000, 0.266): 5 Ge at 2.54–2.77 Å, 1 Mg at 2.95 Å
C) P-62m, 111.5 Å³ per formula unit, energy above the lowest 61.7 kJ/mol; a = 5.120 Å, c = 4.913 Å
   Mg (0.000, 0.000, 0.500): 12 Ge at 2.96–2.99 Å
   Ge (0.333, 0.667, 0.500): 3 Mg at 2.96 Å
   Ge (0.000, 0.668, 0.000): 2 Mg at 2.99 Å

## Crystal structures of MgGeO3 (±7 meV/atom)

A) Pbca, 55.6 Å³ per formula unit, relative energy 6 meV/atom; a = 5.321 Å, b = 18.760 Å, c = 8.910 Å
   Mg: 6 O at 2.00–2.26 Å
   Ge: 4 O at 1.70–1.80 Å
   O: 1 to 2 Ge at 1.70–1.80 Å, 1 to 3 Mg at 2.00–2.26 Å

B) R-3, 47.7 Å³ per formula unit, relative energy 12 meV/atom; a = 4.917 Å, c = 13.671 Å
   Mg: 6 O at 2.01–2.17 Å
   Ge: 6 O at 1.85–1.94 Å, 3 Ge at 2.86 Å
   O: 2 Ge at 1.85–1.94 Å, 2 Mg at 2.01–2.17 Å

C) Cmcm, 44.7 Å³ per formula unit, relative energy 146 meV/atom; a = 2.794 Å, b = 9.296 Å, c = 6.890 Å
   Mg: 8 O at 2.02–2.36 Å
   Ge: 6 O at 1.89 Å, 2 Ge at 2.79 Å
   O: 2 Ge at 1.89 Å, 2 to 3 Mg at 2.02–2.36 Å

D) C2/c, 53.6 Å³ per formula unit, relative energy 0 meV/atom; a = 9.560 Å, b = 8.894 Å, c = 5.139 Å, β = 100.9 °
   Mg: 6 O at 2.01–2.20 Å
   Ge: 4 O at 1.70–1.80 Å
   O: 1 to 2 Ge at 1.70–1.80 Å, 1 to 3 Mg at 2.01–2.20 Å